## Relaxed crystal structures (computed, machine-learned potential, ±1.2 kcal/mol per atom)

### HfNbRu2
Space group P4/mmm (No. 123), 4 atoms in the conventional cell
Cell: a = 4.511 Å, c = 3.163 Å
Hf ×1 at 0.5000 0.5000 0.5000; neighbours 8 Ru at 2.75 Å, 2 Hf at 3.16 Å, 4 Nb at 3.19 Å
Nb ×1 at 0.0000 0.0000 0.5000; neighbours 8 Ru at 2.75 Å, 2 Nb at 3.16 Å, 4 Hf at 3.19 Å
Ru ×2 at 0.5000 0.0000 0.0000; neighbours 4 Hf at 2.75 Å, 4 Nb at 2.75 Å, 6 Ru at 3.16–3.19 Å
Volume 64.4 Å³ per formula unit, formation energy -47 kcal/mol

### HfNbTc2
Space group Fm-3m (No. 225), 16 atoms in the conventional cell
Cell: a = 6.400 Å
Hf ×4 at 0.5000 0.5000 0.5000; neighbours 8 Tc at 2.77 Å, 6 Nb at 3.20 Å
Nb ×4 at 0.0000 0.0000 0.0000; neighbours 8 Tc at 2.77 Å, 6 Hf at 3.20 Å
Tc ×8 at 0.7500 0.7500 0.7500; neighbours 4 Hf at 2.77 Å, 4 Nb at 2.77 Å, 6 Tc at 3.20 Å
Volume 65.5 Å³ per formula unit, formation energy -43 kcal/mol

### NdHf
Space group P-6m2 (No. 187), 2 atoms in the conventional cell
Cell: a = 3.314 Å, c = 5.534 Å
Nd ×1 at 0.6667 0.3333 0.0000; neighbours 6 Nd at 3.31 Å, 6 Hf at 3.36 Å
Hf ×1 at 0.0000 0.0000 0.5000; neighbours 6 Hf at 3.31 Å, 6 Nd at 3.36 Å
Volume 52.7 Å³ per formula unit, formation energy 9 kcal/mol

### Nd2Hf2O7
Space group Fd-3m (No. 227), 88 atoms in the conventional cell, origin choice 2
Cell: a = 10.603 Å
Nd ×16 at 0.0000 0.7500 0.7500; neighbours 8 O at 2.30–2.57 Å
Hf ×16 at 0.5000 0.7500 0.7500; neighbours 6 O at 2.08 Å
O ×48 at 0.3750 0.8750 0.0843; neighbours 2 Hf at 2.08 Å, 2 Nd at 2.57 Å
O ×8 at 0.1250 0.6250 0.6250; neighbours 4 Nd at 2.30 Å
Volume 149.0 Å³ per formula unit, formation energy -987 kcal/mol

### NdHfO14
Space group P1 (No. 1), 32 atoms in the conventional cell
Cell: a = 6.749 Å, b = 7.224 Å, c = 9.302 Å, α = 105.68 °, β = 95.40 °, γ = 109.32 °
Nd ×1 at 0.0399 0.9670 0.8058; neighbours 13 O at 2.27–3.32 Å
Nd ×1 at 0.3460 0.5432 0.7831; neighbours 13 O at 2.25–3.31 Å
Hf ×1 at 0.7718 0.2863 0.7911; neighbours 9 O at 2.01–3.00 Å
Hf ×1 at 0.5937 0.2433 0.1099; neighbours 11 O at 2.10–3.00 Å
O ×1 at 0.7198 0.7519 0.8656; neighbours 1 O at 1.43 Å, 2 Nd at 2.39–2.42 Å
O ×1 at 0.2229 0.7660 0.6810; neighbours 1 O at 1.44 Å, 2 Nd at 2.35–2.40 Å
O ×1 at 0.0540 0.2624 0.7577; neighbours 1 Hf at 2.01 Å, 2 Nd at 2.25–2.27 Å
O ×1 at 0.2219 0.3658 0.4872; neighbours 1 O at 1.28 Å, 1 Nd at 2.62 Å
O ×1 at 0.2973 0.7489 0.1893; neighbours 1 O at 1.19 Å
O ×1 at 0.3458 0.8277 0.5719; neighbours 2 O at 1.40–1.44 Å, 2 Nd at 3.20–3.32 Å
O ×1 at 0.5445 0.3347 0.6459; neighbours 1 O at 1.47 Å, 1 Hf at 2.13 Å, 1 Nd at 2.51 Å
O ×1 at 0.1015 0.4185 0.4044; neighbours 2 O at 1.25–1.28 Å
O ×1 at 0.5298 0.7818 0.5979; neighbours 2 O at 1.40–1.44 Å, 1 Nd at 2.84 Å
O ×1 at 0.0288 0.9323 0.4875; neighbours 1 O at 1.20 Å, 1 Nd at 2.89 Å
O ×1 at 0.9683 0.5988 0.8188; neighbours 1 O at 1.48 Å, 1 Hf at 2.14 Å, 2 Nd at 2.58–2.75 Å
O ×1 at 0.4576 0.1816 0.8602; neighbours 1 O at 1.50 Å, 2 Hf at 2.22–2.28 Å, 2 Nd at 2.65–3.18 Å
O ×1 at 0.1780 0.8370 0.2174; neighbours 1 O at 1.19 Å
O ×1 at 0.7652 0.5587 0.2552; neighbours 1 O at 1.37 Å, 1 Hf at 2.16 Å
O ×1 at 0.5964 0.5996 0.3081; neighbours 2 O at 1.33–1.37 Å, 1 Hf at 2.72 Å
O ×1 at 0.2699 0.9963 0.0475; neighbours 1 O at 1.36 Å, 1 Hf at 2.22 Å, 1 Nd at 2.53 Å
O ×1 at 0.6121 0.1616 0.3091; neighbours 1 O at 1.44 Å, 1 Hf at 2.10 Å
O ×1 at 0.7405 0.3007 0.4548; neighbours 2 O at 1.40–1.44 Å
O ×1 at 0.8729 0.3753 0.0268; neighbours 1 O at 1.50 Å, 2 Hf at 2.09–2.13 Å
O ×1 at 0.4419 0.3691 0.9690; neighbours 1 O at 1.50 Å, 1 Hf at 2.14 Å, 2 Nd at 2.55–3.12 Å
O ×1 at 0.9158 0.9803 0.4088; neighbours 1 O at 1.20 Å
O ×1 at 0.8190 0.1463 0.9792; neighbours 1 O at 1.50 Å, 2 Hf at 2.21–2.29 Å, 1 Nd at 2.67 Å
O ×1 at 0.7150 0.9711 0.6628; neighbours 1 O at 1.44 Å, 1 Hf at 2.15 Å, 1 Nd at 2.47 Å
O ×1 at 0.4092 0.8968 0.0195; neighbours 1 O at 1.36 Å, 1 Hf at 2.26 Å, 2 Nd at 2.76–3.30 Å
O ×1 at 0.8317 0.6448 0.9275; neighbours 2 O at 1.43–1.48 Å, 1 Hf at 2.43 Å, 2 Nd at 2.87–3.18 Å
O ×1 at 0.0254 0.2963 0.2716; neighbours 1 O at 1.25 Å, 1 Hf at 3.00 Å
O ×1 at 0.6415 0.4271 0.5344; neighbours 2 O at 1.40–1.47 Å, 1 Hf at 3.00 Å, 1 Nd at 3.31 Å
O ×1 at 0.4219 0.4290 0.2512; neighbours 1 O at 1.33 Å, 1 Hf at 2.29 Å
Volume 201.8 Å³ per formula unit, formation energy -352 kcal/mol

### SrNdHfVO6
Space group F-43m (No. 216), 40 atoms in the conventional cell
Cell: a = 7.959 Å
Sr ×4 at 0.0000 0.0000 0.0000; neighbours 12 O at 2.81 Å
Nd ×4 at 0.0000 0.0000 0.5000; neighbours 12 O at 2.81 Å
Hf ×4 at 0.7500 0.2500 0.2500; neighbours 6 O at 2.03 Å
V ×4 at 0.2500 0.7500 0.7500; neighbours 6 O at 1.95 Å
O ×24 at 0.0047 0.7500 0.7500; neighbours 1 V at 1.95 Å, 1 Hf at 2.03 Å, 2 Sr at 2.81 Å, 2 Nd at 2.81 Å
Volume 126.0 Å³ per formula unit, formation energy -772 kcal/mol